Crystal structures (calculated, from a machine-learned potential, ±0.07 eV/atom)

### Na4Sc3TaSi3S3O24
Space group P1 (No. 1), 114 atoms in the conventional cell
Cell: a = 8.836 Å, b = 8.850 Å, c = 22.684 Å, α = 89.63 °, β = 89.74 °, γ = 60.08 °
Na: neighbours 4 to 7 O at 2.25–3.03 Å
Sc: neighbours 6 O at 1.92–2.41 Å
Ta: neighbours 6 O at 1.84–2.16 Å
Si: neighbours 4 O at 1.57–1.67 Å
S: neighbours 4 O at 1.44–1.50 Å
O: neighbours 0 to 1 Si at 1.57–1.67 Å, 0 to 1 Sc at 1.92–2.41 Å, 0 to 3 Na at 2.25–3.03 Å, 0 to 1 S at 1.44–1.50 Å, 0 to 1 Ta at 1.84–2.16 Å
Volume 512.4 Å³ per formula unit, formation energy -2.699 eV/atom

### Zr3Cu4Ge2
Space group P-62m (No. 189), 9 atoms in the conventional cell
Cell: a = 6.401 Å, c = 3.985 Å
Zr ×3 at 0.0000 0.5898 0.5000
Cu ×1 at 0.0000 0.0000 0.5000
Cu ×3 at 0.2408 0.0000 0.0000
Ge ×2 at 0.6667 0.3333 0.0000
Volume 141.4 Å³ per formula unit, formation energy -0.537 eV/atom
Same arrangement of atoms: Zr3Cu4Si2

### Th2Ga
Space group I4/mcm (No. 140), 12 atoms in the conventional cell
Cell: a = 7.486 Å, c = 5.869 Å
Th ×8 at 0.1590 0.3410 0.0000
Ga ×4 at 0.0000 0.0000 0.7500
Volume 82.2 Å³ per formula unit, formation energy -0.460 eV/atom
Same arrangement of atoms: PtTl2, Hf2Ga, Hf2Ni, Th2Hg

### CsMgBiO3
Space group R3m (No. 160), 18 atoms in the conventional cell
Cell: a = 6.319 Å, c = 11.764 Å
Cs ×3 at 0.3333 0.6667 0.5608
Mg ×3 at 0.3333 0.6667 0.9817
Bi ×3 at 0.3333 0.6667 0.2369
O ×9 at 0.1724 0.8276 0.3236
Volume 135.6 Å³ per formula unit, formation energy -1.733 eV/atom

Lowest-energy products of mixtures of solids, 0 K

Sc2Te3 + Os: no products of lower energy found

Tm2Se3 + 2 Dy = Tm + 2 DySe + TmSe
Formation energies (kcal/mol): Tm2Se3 -246.0; Dy 0.0; Tm 0.0; DySe -94.6; TmSe -93.1.
ΔE = 1×(0.0) + 2×(-94.6) + 1×(-93.1) − 1×(-246.0) − 2×(0.0) ≈ -36 ± 6 kcal/mol

TiTe2 + EuTe: no products of lower energy found

RuBr3 + PbBr2: no products of lower energy found